Reactions of solids, 0 K (computed)

2 P3N5 + 5 Li3N -> 3 Li5P2N5
Formation energies (eV): P3N5 -2.541; Li3N -1.739; Li5P2N5 -10.116.
ΔE = 3×(-10.116) − 2×(-2.541) − 5×(-1.739) ≈ -16.57 ± 1.2 eV

4 BaO + 3 SnO2 -> Ba4Sn3O10
Formation energies (eV): BaO -5.729; SnO2 -5.995; Ba4Sn3O10 -45.141.
ΔE = 1×(-45.141) − 4×(-5.729) − 3×(-5.995) ≈ -4.24 ± 0.3 eV

5 Nb2O5 + Pr2O3 -> 2 PrNb5O14
Formation energies (eV): Nb2O5 -19.89; Pr2O3 -18.63; PrNb5O14 -60.15.
ΔE = 2×(-60.15) − 5×(-19.89) − 1×(-18.63) = -2.22 ± 0.7 eV

Tl2S + Al2S3 -> 2 TlAlS2
Formation energies (eV): Tl2S -0.872; Al2S3 -6.615; TlAlS2 -4.119.
ΔE = 2×(-4.119) − 1×(-0.872) − 1×(-6.615) ≈ -0.75 ± 0.18 eV

Bi2Se3 + MnSe -> MnBi2Se4
Formation energies (eV): Bi2Se3 -1.529; MnSe -1.915; MnBi2Se4 -3.504.
ΔE = 1×(-3.504) − 1×(-1.529) − 1×(-1.915) ≈ -0.06 ± 0.2 eV

3 ZrF4 + LuF3 -> LuZr3F15
Formation energies (eV): ZrF4 -19.887; LuF3 -17.445; LuZr3F15 -77.309.
ΔE = 1×(-77.309) − 3×(-19.887) − 1×(-17.445) ≈ -0.20 ± 0.14 eV

CdS + 2 Ho2S3 -> CdHo4S7
Formation energies (eV): CdS -1.60; Ho2S3 -11.97; CdHo4S7 -25.18.
ΔE = 1×(-25.18) − 1×(-1.60) − 2×(-11.97) = 0.36 ± 0.3 eV

Ag2S + 5 Dy2S3 -> 2 AgDy5S8
Formation energies (eV): Ag2S -0.309; Dy2S3 -11.985; AgDy5S8 -29.826.
ΔE = 2×(-29.826) − 1×(-0.309) − 5×(-11.985) ≈ 0.58 ± 0.6 eV